# Relaxed crystal structure (calculated, from a machine-learned potential, ±0.03 eV/atom)

Li4V3P8O29
Space group P1 (No. 1), 88 atoms in the conventional cell
Cell: a = 9.477 Å, b = 9.576 Å, c = 14.257 Å, α = 88.21 °, β = 88.85 °, γ = 60.44 °
Li: neighbours 3 to 4 O at 1.81–2.29 Å
V: neighbours 6 O at 1.73–2.02 Å
P: neighbours 4 O at 1.45–1.63 Å
O: neighbours 1 to 2 P at 1.45–1.63 Å, 0 to 2 Li at 1.81–2.29 Å, 0 to 1 V at 1.73–2.02 Å
Volume 562.4 Å³ per formula unit, formation energy −2.417 eV/atom